Relaxed crystal structures (calculated, machine-learned potential, ±5 kJ/mol per atom)

### V2MnTc
Space group Immm (No. 71), 8 atoms in the conventional cell
Cell: a = 2.953 Å, b = 4.272 Å, c = 8.205 Å
Mn ×2 at 0.0000 0.5000 0.0000; neighbours 8 V at 2.52–2.97 Å, 4 Tc at 2.60 Å, 2 Mn at 2.95 Å
V ×4 at 0.5000 0.5000 0.7513; neighbours 4 Mn at 2.52–2.97 Å, 4 Tc at 2.54–2.95 Å, 6 V at 2.60–2.95 Å
Tc ×2 at 0.0000 0.5000 0.5000; neighbours 8 V at 2.54–2.95 Å, 4 Mn at 2.60 Å, 2 Tc at 2.95 Å
Volume 51.8 Å³ per formula unit, formation energy -71 kJ/mol

---

### MnTe
Space group Pnma (No. 62), 8 atoms in the conventional cell
Cell: a = 7.003 Å, b = 4.656 Å, c = 7.677 Å
Mn ×4 at 0.1371 0.2500 0.8931; neighbours 4 Te at 2.74–2.80 Å, 2 Mn at 3.43 Å
Te ×4 at 0.2574 0.7500 0.0500; neighbours 4 Mn at 2.74–2.80 Å
Volume 62.6 Å³ per formula unit, formation energy -103 kJ/mol


Relaxed crystal structures (±1.5 kcal/mol per atom)

### MnTe
Space group P6_3/mmc (No. 194), 4 atoms in the conventional cell
Cell: a = 4.139 Å, c = 6.690 Å
Mn ×2; neighbours 6 Te at 2.92 Å, 2 Mn at 3.35 Å
Te ×2; neighbours 6 Mn at 2.92 Å
Volume 49.6 Å³ per formula unit, formation energy -27 kcal/mol

### MnTe
Space group F-43m (No. 216), 8 atoms in the conventional cell
Cell: a = 6.338 Å
Mn ×4; neighbours 4 Te at 2.74 Å
Te ×4; neighbours 4 Mn at 2.74 Å
Volume 63.7 Å³ per formula unit, formation energy -27 kcal/mol

### VMnTe2
Space group P-3m1 (No. 164), 4 atoms in the conventional cell
Cell: a = 4.122 Å, c = 6.416 Å
Mn ×1; neighbours 6 Te at 2.90 Å, 2 V at 3.21 Å
V ×1; neighbours 6 Te at 2.84 Å, 2 Mn at 3.21 Å
Te ×2; neighbours 3 V at 2.84 Å, 3 Mn at 2.90 Å
Volume 94.4 Å³ per formula unit, formation energy -45 kcal/mol

### MnZnTe2
Space group R3m (No. 160), 12 atoms in the conventional cell
Cell: a = 4.374 Å, c = 21.662 Å
Mn ×3; neighbours 4 Te at 2.71–2.74 Å
Zn ×3; neighbours 4 Te at 2.64–2.66 Å
Te ×3; neighbours 3 Zn at 2.66 Å, 1 Mn at 2.74 Å
Te ×3; neighbours 1 Zn at 2.64 Å, 3 Mn at 2.71 Å
Volume 119.7 Å³ per formula unit, formation energy -54 kcal/mol

### Zr6MnTe2
Space group P-62m (No. 189), 9 atoms in the conventional cell
Cell: a = 7.742 Å, c = 3.627 Å
Zr ×3; neighbours 2 Mn at 2.62 Å, 2 Te at 2.99 Å, 10 Zr at 3.27–3.63 Å
Zr ×3; neighbours 4 Te at 2.97 Å, 1 Mn at 3.13 Å, 12 Zr at 3.27–4.08 Å
Mn ×1; neighbours 9 Zr at 2.62–3.13 Å, 2 Mn at 3.63 Å
Te ×2; neighbours 9 Zr at 2.97–2.99 Å
Volume 188.3 Å³ per formula unit, formation energy -123 kcal/mol

### Th6Mn23
Space group Fm-3m (No. 225), 116 atoms in the conventional cell
Cell: a = 12.463 Å
Th ×24; neighbours 13 Mn at 3.04–3.67 Å, 5 Th at 3.62–5.11 Å
Mn ×4; neighbours 8 Mn at 2.61 Å, 6 Th at 3.67 Å
Mn ×24; neighbours 8 Mn at 2.56–2.73 Å, 4 Th at 3.17 Å
Mn ×32; neighbours 10 Mn at 2.61–3.01 Å, 3 Th at 3.04 Å
Mn ×32; neighbours 9 Mn at 2.55–2.70 Å, 3 Th at 3.15 Å
Volume 483.9 Å³ per formula unit, formation energy -3 kcal/mol

### ThMn12
Space group I4/mmm (No. 139), 26 atoms in the conventional cell
Cell: a = 8.621 Å, c = 4.721 Å
Th ×2; neighbours 20 Mn at 3.08–3.27 Å, 2 Th at 4.72 Å
Mn ×8; neighbours 10 Mn at 2.36–2.65 Å, 2 Th at 3.27 Å
Mn ×8; neighbours 13 Mn at 2.34–2.88 Å, 1 Th at 3.14 Å
Mn ×8; neighbours 10 Mn at 2.46–2.79 Å, 2 Th at 3.08 Å
Volume 175.4 Å³ per formula unit, formation energy -2 kcal/mol

### Ti5Mn7
Space group P-3m1 (No. 164), 12 atoms in the conventional cell
Cell: a = 4.837 Å, c = 7.980 Å
Ti ×2; neighbours 9 Mn at 2.85–2.92 Å, 7 Ti at 2.85–3.00 Å
Ti ×2; neighbours 12 Mn at 2.77–2.83 Å, 4 Ti at 2.95 Å
Ti ×1; neighbours 6 Mn at 2.51 Å, 6 Ti at 2.85 Å
Mn ×6; neighbours 5 Mn at 2.32–2.52 Å, 7 Ti at 2.51–2.92 Å
Mn ×1; neighbours 6 Mn at 2.43 Å, 6 Ti at 2.83 Å
Volume 161.7 Å³ per formula unit, formation energy -56 kcal/mol